# Crystal structures (computed, ±5 kJ/mol per atom)

MgCd
Space group P4/mmm (No. 123), 2 atoms in the conventional cell
Cell: a = 3.242 Å, c = 3.977 Å
Mg ×1 at 0.0000 0.0000 0.5000; neighbours 8 Cd at 3.03 Å, 4 Mg at 3.24 Å
Cd ×1 at 0.5000 0.5000 0.0000; neighbours 8 Mg at 3.03 Å, 4 Cd at 3.24 Å
Volume 41.8 Å³ per formula unit, formation energy -14 kJ/mol
Same arrangement of atoms: PtZn, PtHg, PdHg, CaPb

---

GaSe
Space group R3m (No. 160), 12 atoms in the conventional cell
Cell: a = 3.749 Å, c = 23.879 Å
Ga ×3 at 0.6667 0.3333 0.2821; neighbours 1 Ga at 2.44 Å, 3 Se at 2.45 Å
Ga ×3 at 0.0000 0.0000 0.0509; neighbours 1 Ga at 2.44 Å, 3 Se at 2.46 Å
Se ×3 at 0.0000 0.0000 0.2336; neighbours 3 Ga at 2.45 Å
Se ×3 at 0.3333 0.6667 0.0994; neighbours 3 Ga at 2.46 Å
Volume 48.5 Å³ per formula unit, formation energy -137 kJ/mol
Same arrangement of atoms: InSe